Crystal structures (computed, from a machine-learned potential, ±5 kJ/mol per atom)

CuH2CNS2
Space group P2_12_12_1 (No. 19), 28 atoms in the conventional cell
Cell: a = 5.943 Å, b = 6.556 Å, c = 9.439 Å
Cu ×4 at 0.0846 0.7409 0.6312; neighbours 4 S at 2.29–2.37 Å
H ×4 at 0.3421 0.8655 0.8444; neighbours 1 N at 1.02 Å
H ×4 at 0.5985 0.9435 0.9159; neighbours 1 N at 1.02 Å
C ×4 at 0.5786 0.9447 0.7000; neighbours 1 N at 1.31 Å, 2 S at 1.72–1.74 Å
S ×4 at 0.4026 0.9075 0.5578; neighbours 1 C at 1.72 Å, 2 Cu at 2.29 Å
S ×4 at 0.1466 0.5290 0.8237; neighbours 1 C at 1.74 Å, 2 Cu at 2.32–2.37 Å
N ×4 at 0.5006 0.9191 0.8291; neighbours 2 H at 1.02 Å, 1 C at 1.31 Å
Volume 91.9 Å³ per formula unit, formation energy −88 kJ/mol

---

CuH12C5NS4
Space group P-42_1c (No. 114), 184 atoms in the conventional cell
Cell: a = 13.731 Å, c = 11.173 Å
Cu ×8 at 0.9157 0.9377 0.9137; neighbours 3 S at 2.22–2.28 Å
H ×8 at 0.5387 0.2692 0.8630; neighbours 1 C at 1.09 Å
H ×8 at 0.4413 0.3555 0.8600; neighbours 1 C at 1.09 Å
H ×8 at 0.5032 0.3301 0.9981; neighbours 1 C at 1.09 Å
H ×8 at 0.4868 0.1762 0.0922; neighbours 1 C at 1.09 Å
H ×8 at 0.4052 0.0869 0.0309; neighbours 1 C at 1.09 Å
H ×8 at 0.5172 0.1152 0.9568; neighbours 1 C at 1.09 Å
H ×8 at 0.2877 0.3154 0.9561; neighbours 1 C at 1.09 Å
H ×8 at 0.2743 0.2015 0.0300; neighbours 1 C at 1.09 Å
H ×8 at 0.3531 0.2919 0.0928; neighbours 1 C at 1.09 Å
H ×8 at 0.4326 0.1505 0.7762; neighbours 1 C at 1.09 Å
H ×8 at 0.3196 0.1206 0.8479; neighbours 1 C at 1.09 Å
H ×8 at 0.3340 0.2359 0.7762; neighbours 1 C at 1.09 Å
C ×8 at 0.7446 0.0704 0.8246; neighbours 3 S at 1.68–1.74 Å
C ×8 at 0.4783 0.3004 0.9131; neighbours 3 H at 1.09 Å, 1 N at 1.49 Å
C ×8 at 0.4578 0.1439 0.0108; neighbours 3 H at 1.09 Å, 1 N at 1.49 Å
C ×8 at 0.3245 0.2608 0.0104; neighbours 3 H at 1.09 Å, 1 N at 1.49 Å
C ×8 at 0.3706 0.1786 0.8262; neighbours 3 H at 1.09 Å, 1 N at 1.49 Å
S ×8 at 0.8407 0.0107 0.7624; neighbours 1 C at 1.70 Å, 1 Cu at 2.22 Å
S ×8 at 0.8148 0.9793 0.0679; neighbours 1 S at 2.07 Å, 2 Cu at 2.23–2.28 Å
S ×8 at 0.7167 0.0663 0.9767; neighbours 1 C at 1.74 Å, 1 S at 2.07 Å
S ×8 at 0.6653 0.1410 0.7489; neighbours 1 C at 1.68 Å
N ×8 at 0.4077 0.2209 0.9401; neighbours 4 C at 1.49 Å
Volume 263.3 Å³ per formula unit, formation energy −275 kJ/mol

---

CuH12C4Te4N
Space group P2_1/c (No. 14), 88 atoms in the conventional cell
Cell: a = 9.359 Å, b = 11.110 Å, c = 11.852 Å, β = 102.62 °
Cu ×4 at 0.9708 0.9648 0.3893; neighbours 4 Te at 2.58–2.67 Å, 1 Cu at 2.68 Å
Te ×4 at 0.1352 0.9280 0.8049; neighbours 1 Cu at 2.59 Å, 1 Te at 2.76 Å
Te ×4 at 0.7717 0.9549 0.5178; neighbours 2 Cu at 2.58–2.65 Å, 1 Te at 2.77 Å
Te ×4 at 0.8242 0.7194 0.5906; neighbours 2 Te at 2.77–2.80 Å
Te ×4 at 0.9202 0.7650 0.8273; neighbours 1 Cu at 2.67 Å, 2 Te at 2.76–2.80 Å
H ×4 at 0.5610 0.8096 0.2891; neighbours 1 C at 1.09 Å
H ×4 at 0.7910 0.0371 0.7701; neighbours 1 C at 1.09 Å
H ×4 at 0.4904 0.7407 0.0917; neighbours 1 C at 1.09 Å
H ×4 at 0.5673 0.5435 0.3076; neighbours 1 C at 1.09 Å
H ×4 at 0.6761 0.3174 0.8776; neighbours 1 C at 1.09 Å
H ×4 at 0.6838 0.2154 0.9952; neighbours 1 C at 1.09 Å
H ×4 at 0.4465 0.4494 0.3665; neighbours 1 C at 1.09 Å
H ×4 at 0.6201 0.4944 0.4540; neighbours 1 C at 1.09 Å
H ×4 at 0.4405 0.9038 0.3474; neighbours 1 C at 1.09 Å
H ×4 at 0.8376 0.1903 0.8062; neighbours 1 C at 1.09 Å
H ×4 at 0.1599 0.9175 0.0814; neighbours 1 C at 1.09 Å
H ×4 at 0.6076 0.2500 0.1849; neighbours 1 C at 1.09 Å
C ×4 at 0.5603 0.4705 0.3674; neighbours 3 H at 1.09 Å, 1 N at 1.49 Å
C ×4 at 0.6240 0.2596 0.4089; neighbours 3 H at 1.09 Å, 1 N at 1.49 Å
C ×4 at 0.4470 0.6712 0.7897; neighbours 3 H at 1.09 Å, 1 N at 1.49 Å
C ×4 at 0.7870 0.1094 0.8312; neighbours 3 H at 1.09 Å, 1 N at 1.49 Å
N ×4 at 0.3694 0.8625 0.1705; neighbours 4 C at 1.49 Å
Volume 300.6 Å³ per formula unit, formation energy −242 kJ/mol

---

Na2Cu3H8C8O16
Space group P1 (No. 1), 37 atoms in the conventional cell
Cell: a = 7.162 Å, b = 8.258 Å, c = 8.779 Å, α = 89.89 °, β = 86.37 °, γ = 70.95 °
Na ×1 at 0.6750 0.5951 0.8686; neighbours 7 O at 2.37–2.71 Å
Na ×1 at 0.4695 0.3570 0.1457; neighbours 6 O at 2.33–2.57 Å
Cu ×1 at 0.0115 0.4271 0.4409; neighbours 2 O at 1.86 Å
Cu ×1 at 0.1533 0.2931 0.8389; neighbours 2 O at 1.83 Å
Cu ×1 at 0.4601 0.7011 0.4811; neighbours 2 O at 1.87–1.89 Å
H ×1 at 0.3016 0.8646 0.1398; neighbours 1 C at 1.09 Å
H ×1 at 0.7437 0.0426 0.8246; neighbours 1 C at 1.11 Å
H ×1 at 0.8594 0.9187 0.3805; neighbours 1 C at 1.09 Å
H ×1 at 0.4331 0.0216 0.6437; neighbours 1 C at 1.09 Å
H ×1 at 0.0870 0.7912 0.6069; neighbours 1 O at 0.98 Å
H ×1 at 0.8375 0.1499 0.2804; neighbours 1 O at 0.99 Å
H ×1 at 0.7760 0.6418 0.2413; neighbours 1 C at 1.10 Å
H ×1 at 0.1059 0.7511 0.9115; neighbours 1 C at 1.10 Å
C ×1 at 0.6938 0.5544 0.2161; neighbours 1 H at 1.10 Å, 2 O at 1.24–1.28 Å
C ×1 at 0.1787 0.6117 0.9147; neighbours 1 H at 1.10 Å, 2 O at 1.24–1.27 Å
C ×1 at 0.4012 0.9289 0.0901; neighbours 1 H at 1.09 Å, 2 O at 1.20–1.36 Å
C ×1 at 0.6986 0.1805 0.8591; neighbours 1 H at 1.11 Å, 1 O at 1.18 Å
C ×1 at 0.7096 0.9992 0.3566; neighbours 1 H at 1.09 Å, 2 O at 1.21–1.32 Å
C ×1 at 0.3176 0.9755 0.6952; neighbours 1 H at 1.09 Å, 2 O at 1.26 Å
C ×1 at 0.8702 0.7015 0.6246; neighbours 3 O at 1.23–1.35 Å
C ×1 at 0.1925 0.1629 0.2385; neighbours 3 O at 1.22–1.40 Å
O ×1 at 0.0712 0.5254 0.8737; neighbours 1 C at 1.27 Å, 1 Cu at 1.83 Å, 1 Na at 2.71 Å
O ×1 at 0.5428 0.5628 0.3048; neighbours 1 C at 1.28 Å, 1 Cu at 1.87 Å, 1 Na at 2.41 Å
O ×1 at 0.5486 0.8634 0.0104; neighbours 1 C at 1.20 Å, 1 Na at 2.42 Å
O ×1 at 0.7317 0.2898 0.7861; neighbours 1 C at 1.18 Å, 1 Na at 2.52 Å
O ×1 at 0.7495 0.4552 0.1043; neighbours 1 C at 1.24 Å, 2 Na at 2.37–2.40 Å
O ×1 at 0.3499 0.5543 0.9560; neighbours 1 C at 1.24 Å, 2 Na at 2.33–2.53 Å
O ×1 at 0.3474 0.0983 0.1266; neighbours 2 C at 1.36–1.40 Å, 1 Na at 2.57 Å
O ×1 at 0.7731 0.8078 0.7214; neighbours 1 C at 1.23 Å, 1 Na at 2.44 Å
O ×1 at 0.8267 0.5700 0.5824; neighbours 1 C at 1.28 Å, 1 Cu at 1.86 Å, 1 Na at 2.65 Å
O ×1 at 0.1928 0.3062 0.2866; neighbours 1 C at 1.26 Å, 1 Cu at 1.86 Å, 1 Na at 2.42 Å
O ×1 at 0.7009 0.1463 0.2920; neighbours 1 H at 0.99 Å, 1 C at 1.32 Å, 1 Na at 2.41 Å
O ×1 at 0.3124 0.8321 0.6509; neighbours 1 C at 1.26 Å, 1 Cu at 1.89 Å
O ×1 at 0.1952 0.0644 0.7965; neighbours 1 C at 1.26 Å, 1 Cu at 1.85 Å
O ×1 at 0.5640 0.9587 0.3860; neighbours 1 C at 1.21 Å
O ×1 at 0.0352 0.7150 0.5506; neighbours 1 H at 0.98 Å, 1 C at 1.35 Å
O ×1 at 0.0827 0.0805 0.2731; neighbours 1 C at 1.22 Å
Volume 489.7 Å³ per formula unit, formation energy −3543 kJ/mol

---

Na4Cu4H18C8O23
Space group Pc (No. 7), 114 atoms in the conventional cell
Cell: a = 8.269 Å, b = 17.131 Å, c = 11.695 Å, β = 135.00 °
Na ×2 at 0.5051 0.9257 0.0013; neighbours 6 O at 2.37–2.50 Å
Na ×2 at 0.5016 0.5743 0.4968; neighbours 6 O at 2.37–2.50 Å
Na ×2 at 0.5070 0.7798 0.5001; neighbours 6 O at 2.30–2.37 Å
Na ×2 at 0.5029 0.7202 0.9993; neighbours 6 O at 2.31–2.36 Å
Cu ×2 at 0.2482 0.8223 0.6511; neighbours 5 O at 1.91–2.30 Å
Cu ×2 at 0.7653 0.8227 0.3488; neighbours 5 O at 1.92–2.30 Å
Cu ×2 at 0.9457 0.6775 0.5899; neighbours 5 O at 1.92–2.31 Å
Cu ×2 at 0.0674 0.6774 0.4093; neighbours 5 O at 1.91–2.30 Å
H ×2 at 0.7525 0.9560 0.8556; neighbours 1 C at 1.10 Å
H ×2 at 0.2639 0.9585 0.1510; neighbours 1 C at 1.10 Å
H ×2 at 0.0383 0.5436 0.8888; neighbours 1 C at 1.10 Å
H ×2 at 0.9589 0.5419 0.1047; neighbours 1 C at 1.10 Å
H ×2 at 0.0043 0.8413 0.8501; neighbours 1 C at 1.10 Å
H ×2 at 0.0011 0.8402 0.1443; neighbours 1 C at 1.10 Å
H ×2 at 0.3015 0.6595 0.1476; neighbours 1 C at 1.10 Å
H ×2 at 0.7103 0.6590 0.8503; neighbours 1 C at 1.10 Å
H ×2 at 0.9656 0.9307 0.5366; neighbours 1 O at 0.97 Å
H ×2 at 0.8912 0.5693 0.4213; neighbours 1 O at 0.97 Å
H ×2 at 0.9442 0.0052 0.2070; neighbours 1 O at 0.98 Å
H ×2 at 0.2723 0.0644 0.8828; neighbours 1 O at 0.98 Å
H ×2 at 0.5289 0.4951 0.7306; neighbours 1 O at 0.98 Å
H ×2 at 0.5040 0.4352 0.3825; neighbours 1 O at 0.98 Å
H ×2 at 0.7397 0.0620 0.1155; neighbours 1 O at 0.97 Å
H ×2 at 0.1501 0.0505 0.9392; neighbours 1 O at 0.98 Å
H ×2 at 0.5067 0.4382 0.6174; neighbours 1 O at 0.97 Å
H ×2 at 0.2697 0.4494 0.2037; neighbours 1 O at 0.98 Å
C ×2 at 0.6170 0.9127 0.7735; neighbours 1 H at 1.10 Å, 2 O at 1.24–1.27 Å
C ×2 at 0.3982 0.9147 0.2322; neighbours 1 H at 1.10 Å, 2 O at 1.24–1.27 Å
C ×2 at 0.0682 0.5870 0.8361; neighbours 1 H at 1.10 Å, 2 O at 1.24–1.27 Å
C ×2 at 0.9318 0.5857 0.1585; neighbours 1 H at 1.10 Å, 2 O at 1.24–1.27 Å
C ×2 at 0.0501 0.8082 0.7960; neighbours 1 H at 1.10 Å, 2 O at 1.25 Å
C ×2 at 0.9582 0.8073 0.2005; neighbours 1 H at 1.10 Å, 2 O at 1.25–1.26 Å
C ×2 at 0.4560 0.6924 0.2475; neighbours 1 H at 1.10 Å, 2 O at 1.25 Å
C ×2 at 0.5554 0.6920 0.7512; neighbours 1 H at 1.10 Å, 2 O at 1.25–1.26 Å
O ×2 at 0.4835 0.9019 0.7908; neighbours 1 C at 1.27 Å, 1 Cu at 1.95 Å, 1 Na at 2.37 Å
O ×2 at 0.5290 0.9028 0.2131; neighbours 1 C at 1.27 Å, 1 Cu at 1.96 Å, 1 Na at 2.37 Å
O ×2 at 0.9014 0.5976 0.6851; neighbours 1 C at 1.27 Å, 1 Cu at 1.96 Å, 1 Na at 2.38 Å
O ×2 at 0.1022 0.5976 0.3082; neighbours 1 C at 1.27 Å, 1 Cu at 1.96 Å, 1 Na at 2.37 Å
O ×2 at 0.6041 0.8792 0.6730; neighbours 1 C at 1.24 Å, 1 Na at 2.31 Å
O ×2 at 0.4105 0.8818 0.3330; neighbours 1 C at 1.24 Å, 1 Na at 2.30 Å
O ×2 at 0.2562 0.6206 0.9247; neighbours 1 C at 1.24 Å, 1 Na at 2.31 Å
O ×2 at 0.7425 0.6184 0.0711; neighbours 1 C at 1.24 Å, 1 Na at 2.31 Å
O ×2 at 0.2371 0.8224 0.8425; neighbours 1 C at 1.25 Å, 1 Cu at 2.30 Å, 2 Na at 2.36–2.38 Å
O ×2 at 0.7718 0.8210 0.1551; neighbours 1 C at 1.25 Å, 1 Cu at 2.30 Å, 2 Na at 2.35–2.39 Å
O ×2 at 0.5515 0.6777 0.3882; neighbours 1 C at 1.25 Å, 1 Cu at 2.31 Å, 2 Na at 2.36–2.38 Å
O ×2 at 0.4610 0.6788 0.6103; neighbours 1 C at 1.25 Å, 1 Cu at 2.30 Å, 2 Na at 2.34–2.39 Å
O ×2 at 0.9037 0.7589 0.6902; neighbours 1 C at 1.26 Å, 1 Cu at 2.00 Å, 1 Na at 2.35 Å
O ×2 at 0.1073 0.7588 0.3075; neighbours 1 C at 1.26 Å, 1 Cu at 2.01 Å, 1 Na at 2.37 Å
O ×2 at 0.5205 0.7420 0.2067; neighbours 1 C at 1.26 Å, 1 Cu at 2.00 Å, 1 Na at 2.36 Å
O ×2 at 0.4894 0.7402 0.7930; neighbours 1 C at 1.26 Å, 1 Cu at 2.01 Å, 1 Na at 2.36 Å
O ×2 at 0.0111 0.8995 0.4939; neighbours 1 H at 0.97 Å, 2 Cu at 1.97 Å
O ×2 at 0.0223 0.6005 0.5095; neighbours 1 H at 0.97 Å, 2 Cu at 1.97 Å
O ×2 at 0.0067 0.7500 0.4996; neighbours 4 Cu at 1.91 Å
O ×2 at 0.8018 0.0209 0.0984; neighbours 2 H at 0.97 Å, 1 Na at 2.46 Å
O ×2 at 0.2025 0.0244 0.8958; neighbours 2 H at 0.98 Å, 1 Na at 2.50 Å
O ×2 at 0.6033 0.4793 0.6966; neighbours 2 H at 0.97 Å, 1 Na at 2.46 Å
O ×2 at 0.4091 0.4754 0.2998; neighbours 2 H at 0.98 Å, 1 Na at 2.50 Å
Volume 585.7 Å³ per formula unit, formation energy −6347 kJ/mol

---

Na2CuH6C2O9
Space group P2_1/c (No. 14), 80 atoms in the conventional cell
Cell: a = 9.673 Å, b = 6.041 Å, c = 16.384 Å, β = 124.08 °
Na ×4 at 0.0374 0.2340 0.7013; neighbours 7 O at 2.33–2.89 Å
Na ×4 at 0.7049 0.5224 0.0977; neighbours 6 O at 2.33–2.42 Å
Cu ×4 at 0.2997 0.5066 0.6782; neighbours 5 O at 1.95–2.31 Å
H ×4 at 0.7222 0.4488 0.6089; neighbours 1 O at 0.98 Å
H ×4 at 0.7077 0.3909 0.5125; neighbours 1 O at 0.97 Å
H ×4 at 0.5691 0.5217 0.8835; neighbours 1 O at 0.97 Å
H ×4 at 0.5534 0.7565 0.9124; neighbours 1 O at 0.98 Å
H ×4 at 0.1445 0.0689 0.5934; neighbours 1 O at 0.97 Å
H ×4 at 0.0263 0.2409 0.5156; neighbours 1 O at 0.98 Å
C ×4 at 0.0913 0.7378 0.6698; neighbours 3 O at 1.25–1.31 Å
C ×4 at 0.4454 0.1543 0.8265; neighbours 3 O at 1.26–1.31 Å
O ×4 at 0.7629 0.3454 0.5808; neighbours 2 H at 0.97 Å, 2 Na at 2.35 Å
O ×4 at 0.5563 0.6008 0.9301; neighbours 2 H at 0.97 Å, 2 Na at 2.33–2.42 Å
O ×4 at 0.1161 0.2255 0.5852; neighbours 2 H at 0.97 Å, 1 Cu at 2.31 Å, 1 Na at 2.41 Å
O ×4 at 0.9841 0.8574 0.6674; neighbours 1 C at 1.25 Å, 3 Na at 2.33–2.39 Å
O ×4 at 0.1680 0.5786 0.7334; neighbours 1 C at 1.30 Å, 1 Cu at 1.98 Å, 3 Na at 2.34–2.89 Å
O ×4 at 0.1395 0.7586 0.6098; neighbours 1 C at 1.31 Å, 1 Cu at 2.01 Å
O ×4 at 0.3204 0.1507 0.8316; neighbours 1 C at 1.26 Å, 2 Na at 2.37–2.40 Å
O ×4 at 0.5728 0.0235 0.8811; neighbours 1 C at 1.31 Å, 1 Cu at 1.95 Å
O ×4 at 0.4594 0.2875 0.7698; neighbours 1 C at 1.29 Å, 1 Cu at 1.95 Å
Volume 198.2 Å³ per formula unit, formation energy −2752 kJ/mol

---

CuH2C2O4
Space group Pbca (No. 61), 72 atoms in the conventional cell
Cell: a = 6.038 Å, b = 13.203 Å, c = 9.286 Å
Cu ×8 at 0.8735 0.8649 0.3981; neighbours 1 C at 1.95 Å, 3 O at 1.99–2.07 Å
H ×8 at 0.3961 0.2199 0.2423; neighbours 1 O at 0.98 Å
H ×8 at 0.8833 0.0304 0.1625; neighbours 1 C at 1.09 Å
C ×8 at 0.3730 0.2770 0.0508; neighbours 2 O at 1.24–1.33 Å, 1 Cu at 1.95 Å
C ×8 at 0.2570 0.9862 0.3938; neighbours 1 H at 1.09 Å, 2 O at 1.25–1.27 Å
O ×8 at 0.4564 0.2883 0.6450; neighbours 1 H at 0.98 Å, 1 C at 1.33 Å
O ×8 at 0.7758 0.9995 0.4749; neighbours 1 C at 1.25 Å, 1 Cu at 2.00 Å
O ×8 at 0.8460 0.4209 0.1814; neighbours 1 C at 1.27 Å, 1 Cu at 1.99 Å
O ×8 at 0.9448 0.2336 0.0738; neighbours 1 C at 1.24 Å, 1 Cu at 2.07 Å
Volume 92.5 Å³ per formula unit, formation energy −712 kJ/mol

---

Cu3H2C2O8
Space group P2_1/c (No. 14), 30 atoms in the conventional cell
Cell: a = 4.963 Å, b = 5.821 Å, c = 10.315 Å, β = 92.02 °
Cu ×4 at 0.2496 0.4978 0.4164; neighbours 5 O at 1.93–2.34 Å
Cu ×2 at 0.5000 0.5000 0.0000; neighbours 4 O at 1.93 Å
H ×4 at 0.6857 0.3001 0.3699; neighbours 1 O at 0.97 Å
C ×4 at 0.8297 0.8002 0.3176; neighbours 3 O at 1.27 Å
O ×4 at 0.0664 0.2942 0.2936; neighbours 1 C at 1.27 Å, 1 Cu at 1.94 Å
O ×4 at 0.5746 0.1883 0.9456; neighbours 1 H at 0.97 Å, 3 Cu at 1.94–1.98 Å
O ×4 at 0.6017 0.5990 0.8305; neighbours 1 C at 1.29 Å, 1 Cu at 1.93 Å
O ×4 at 0.9497 0.7917 0.9171; neighbours 1 C at 1.29 Å, 2 Cu at 1.93–2.34 Å
Volume 148.9 Å³ per formula unit, formation energy −1723 kJ/mol